# Crystal structure (computed, machine-learned potential, ±0.7 kcal/mol per atom)

### TiOF2
Space group P4mm (No. 99), 4 atoms in the conventional cell
Cell: a = 3.861 Å, c = 3.843 Å
Ti ×1 at 0.0000 0.0000 0.0524; neighbours 2 O at 1.65–2.19 Å, 4 F at 1.95 Å
O ×1 at 0.0000 0.0000 0.4818; neighbours 2 Ti at 1.65–2.19 Å
F ×2 at 0.5000 0.0000 0.9829; neighbours 2 Ti at 1.95 Å
Volume 57.3 Å³ per formula unit, formation energy -315 kcal/mol